# Crystal structures (calculated, from a machine-learned potential, ±0.03 eV per atom)

### CoSbP2O8
Space group P-1 (No. 2), 48 atoms in the conventional cell
Cell: a = 4.823 Å, b = 9.791 Å, c = 12.419 Å, α = 89.39 °, β = 89.36 °, γ = 83.17 °
Co ×2; neighbours 5 O at 1.97–2.12 Å
Co ×2; neighbours 4 O at 1.92–2.02 Å
Sb ×2; neighbours 6 O at 1.92–2.07 Å, 1 P at 2.73 Å
Sb ×2; neighbours 3 O at 1.95–2.22 Å
P ×2; neighbours 4 O at 1.48–1.60 Å, 1 Sb at 2.73 Å
P ×2; neighbours 4 O at 1.50–1.57 Å
P ×2; neighbours 4 O at 1.49–1.58 Å
P ×2; neighbours 4 O at 1.50–1.59 Å
O ×2; neighbours 1 P at 1.48 Å, 1 Co at 1.93 Å
O ×2; neighbours 1 P at 1.50 Å, 1 Co at 1.97 Å
O ×2; neighbours 1 P at 1.53 Å, 1 Sb at 1.98 Å
O ×2; neighbours 1 P at 1.57 Å, 1 Sb at 1.95 Å
O ×2; neighbours 1 P at 1.49 Å, 1 Co at 1.92 Å
O ×2; neighbours 1 P at 1.50 Å, 1 Co at 2.12 Å
O ×2; neighbours 1 P at 1.56 Å, 1 Sb at 1.96 Å
O ×2; neighbours 1 P at 1.52 Å, 1 Sb at 2.21 Å
O ×2; neighbours 1 P at 1.60 Å, 1 Sb at 2.07 Å, 1 Co at 2.11 Å
O ×2; neighbours 1 P at 1.53 Å, 1 Co at 1.97 Å
O ×2; neighbours 1 P at 1.57 Å, 1 Sb at 1.99 Å
O ×2; neighbours 1 P at 1.54 Å, 1 Co at 1.99 Å
O ×2; neighbours 1 P at 1.51 Å, 1 Co at 2.02 Å
O ×2; neighbours 1 P at 1.59 Å, 1 Sb at 1.92 Å
O ×2; neighbours 1 P at 1.58 Å, 1 Sb at 1.93 Å
O ×2; neighbours 1 P at 1.55 Å, 1 Co at 2.07 Å, 1 Sb at 2.22 Å
Volume 145.6 Å³ per formula unit, formation energy -24.65 eV per formula unit

### C3SbPN3S3Cl3O
Space group I-43m (No. 217), 120 atoms in the conventional cell
Cell: a = 13.675 Å
Sb ×8; neighbours 3 Cl at 2.36 Å
P ×8; neighbours 1 O at 1.47 Å, 3 N at 1.61 Å
C ×24; neighbours 1 N at 1.20 Å, 1 S at 1.55 Å
S ×24; neighbours 1 C at 1.55 Å
N ×24; neighbours 1 C at 1.20 Å, 1 P at 1.61 Å
Cl ×24; neighbours 1 Sb at 2.36 Å
O ×8; neighbours 1 P at 1.47 Å
Volume 319.6 Å³ per formula unit, formation energy -4.55 eV per formula unit

### Li2Co2C3O9
Space group P1 (No. 1), 32 atoms in the conventional cell
Cell: a = 7.338 Å, b = 7.349 Å, c = 7.379 Å, α = 108.60 °, β = 108.35 °, γ = 108.20 °
Li ×1; neighbours 4 O at 1.96–2.15 Å
Li ×1; neighbours 4 O at 1.98–2.19 Å
Li ×1; neighbours 4 O at 2.04–2.47 Å
Li ×1; neighbours 4 O at 1.95–2.17 Å
Co ×1; neighbours 6 O at 2.06–2.15 Å
Co ×1; neighbours 6 O at 2.13–2.18 Å
Co ×1; neighbours 6 O at 2.05–2.14 Å
Co ×1; neighbours 6 O at 2.05–2.16 Å
C ×1; neighbours 3 O at 1.27–1.31 Å
C ×1; neighbours 3 O at 1.27–1.29 Å
C ×1; neighbours 3 O at 1.27–1.31 Å
C ×1; neighbours 3 O at 1.27–1.29 Å
C ×1; neighbours 3 O at 1.27–1.29 Å
C ×1; neighbours 3 O at 1.27–1.31 Å
O ×1; neighbours 1 C at 1.27 Å, 1 Li at 2.06 Å, 1 Co at 2.15 Å
O ×1; neighbours 1 C at 1.31 Å, 1 Co at 2.05 Å, 2 Li at 2.06–2.15 Å
O ×1; neighbours 1 C at 1.29 Å, 2 Co at 2.05–2.07 Å
O ×1; neighbours 1 C at 1.28 Å, 1 Li at 2.08 Å, 1 Co at 2.11 Å
O ×1; neighbours 1 C at 1.31 Å, 2 Li at 2.04–2.17 Å, 1 Co at 2.06 Å
O ×1; neighbours 1 C at 1.27 Å, 1 Li at 1.96 Å, 1 Co at 2.13 Å
O ×1; neighbours 1 C at 1.28 Å, 2 Co at 2.14 Å
O ×1; neighbours 1 C at 1.28 Å, 2 Co at 2.14–2.18 Å
O ×1; neighbours 1 C at 1.27 Å, 2 Li at 1.98–2.47 Å, 1 Co at 2.14 Å
O ×1; neighbours 1 C at 1.27 Å, 1 Li at 2.04 Å, 1 Co at 2.14 Å
O ×1; neighbours 1 C at 1.28 Å, 1 Co at 2.12 Å, 1 Li at 2.13 Å
O ×1; neighbours 1 C at 1.27 Å, 1 Li at 1.95 Å, 1 Co at 2.13 Å
O ×1; neighbours 1 C at 1.28 Å, 2 Co at 2.13 Å
O ×1; neighbours 1 C at 1.29 Å, 2 Co at 2.05–2.08 Å
O ×1; neighbours 1 C at 1.29 Å, 2 Co at 2.06 Å
O ×1; neighbours 1 C at 1.28 Å, 1 Co at 2.10 Å, 1 Li at 2.10 Å
O ×1; neighbours 1 C at 1.27 Å, 1 Li at 2.06 Å, 1 Co at 2.16 Å
O ×1; neighbours 1 C at 1.31 Å, 2 Li at 2.04–2.19 Å, 1 Co at 2.06 Å
Volume 159.0 Å³ per formula unit, formation energy -26.42 eV per formula unit

### BaP4O11
Space group P2_1/c (No. 14), 64 atoms in the conventional cell
Cell: a = 6.501 Å, b = 21.270 Å, c = 8.450 Å, β = 110.73 °
Ba ×4; neighbours 7 O at 2.59–3.42 Å
P ×4; neighbours 4 O at 1.46–1.58 Å
P ×4; neighbours 4 O at 1.47–1.63 Å
P ×4; neighbours 4 O at 1.45–1.59 Å
P ×4; neighbours 4 O at 1.46–1.63 Å
O ×4; neighbours 1 P at 1.45 Å, 1 Ba at 2.77 Å
O ×4; neighbours 1 P at 1.46 Å, 2 Ba at 2.67–3.42 Å
O ×4; neighbours 2 P at 1.55–1.62 Å
O ×4; neighbours 1 P at 1.46 Å, 1 Ba at 2.61 Å
O ×4; neighbours 1 P at 1.47 Å, 1 Ba at 2.65 Å
O ×4; neighbours 2 P at 1.55–1.63 Å
O ×4; neighbours 1 P at 1.47 Å, 1 Ba at 2.69 Å
O ×4; neighbours 1 P at 1.47 Å, 1 Ba at 2.59 Å
O ×4; neighbours 2 P at 1.56–1.63 Å
O ×4; neighbours 2 P at 1.58 Å
O ×4; neighbours 2 P at 1.56–1.63 Å
Volume 273.2 Å³ per formula unit, formation energy -41.32 eV per formula unit